## Crystal structure (calculated, ±3 kJ/mol per atom)

Na5Sc3HfP6O24
Space group P1 (No. 1), 117 atoms in the conventional cell
Cell: a = 8.891 Å, b = 8.892 Å, c = 21.977 Å, α = 89.82 °, β = 89.94 °, γ = 60.09 °
Na: neighbours 6 to 8 O at 2.31–3.04 Å
Hf: neighbours 6 O at 1.98–2.13 Å
Sc: neighbours 6 O at 1.97–2.18 Å
P: neighbours 4 O at 1.50–1.57 Å
O: neighbours 1 P at 1.50–1.57 Å, 0 to 1 Sc at 1.97–2.18 Å, 0 to 3 Na at 2.31–3.04 Å, 0 to 1 Hf at 1.98–2.13 Å
Volume 502.0 Å³ per formula unit, formation energy -11356 kJ/mol

## Crystal structures (±0.05 eV/atom)

### Rb8Ta6O23
Space group C2/c (No. 15), 148 atoms in the conventional cell
Cell: a = 12.509 Å, b = 15.383 Å, c = 13.307 Å, β = 91.21 °
Rb ×4 at 0.5000 0.6508 0.2500; neighbours 10 O at 2.83–3.53 Å
Rb ×4 at 0.5000 0.1334 0.2500; neighbours 10 O at 2.75–3.61 Å
Rb ×8 at 0.4531 0.5877 0.8768; neighbours 9 O at 2.69–3.62 Å
Rb ×8 at 0.3836 0.9042 0.1738; neighbours 9 O at 2.71–3.75 Å
Rb ×8 at 0.7410 0.1484 0.0808; neighbours 7 O at 2.79–3.29 Å
Ta ×8 at 0.4361 0.7621 0.4772; neighbours 6 O at 1.80–2.36 Å
Ta ×8 at 0.7605 0.0974 0.4638; neighbours 6 O at 1.78–2.40 Å
Ta ×8 at 0.7208 0.2750 0.3280; neighbours 6 O at 1.79–2.34 Å
O ×8 at 0.4219 0.7655 0.0424; neighbours 1 Ta at 1.80 Å, 5 Rb at 2.81–3.54 Å
O ×8 at 0.7699 0.0165 0.9396; neighbours 1 Ta at 1.78 Å, 3 Rb at 2.69–2.79 Å
O ×8 at 0.6989 0.2960 0.1968; neighbours 1 Ta at 1.79 Å, 4 Rb at 2.77–3.61 Å
O ×8 at 0.4106 0.6356 0.4528; neighbours 2 Ta at 1.98–2.00 Å, 3 Rb at 2.90–3.62 Å
O ×8 at 0.3789 0.7838 0.3398; neighbours 2 Ta at 1.98 Å, 3 Rb at 2.83–3.51 Å
O ×8 at 0.6030 0.1148 0.4873; neighbours 2 Ta at 2.01 Å, 2 Rb at 3.40–3.75 Å
O ×8 at 0.7320 0.1471 0.3278; neighbours 2 Ta at 1.97–1.99 Å, 3 Rb at 3.07–3.53 Å
O ×8 at 0.5735 0.2621 0.3775; neighbours 2 Ta at 1.98 Å, 2 Rb at 2.75 Å
O ×8 at 0.2194 0.8976 0.3856; neighbours 2 Ta at 2.02–2.04 Å, 2 Rb at 3.34–3.52 Å
O ×4 at 0.2500 0.7500 0.5000; neighbours 6 Ta at 2.34–2.40 Å
O ×8 at 0.4070 0.9849 0.3923; neighbours 4 Rb at 3.05–3.20 Å
O ×8 at 0.8590 0.0039 0.1856; neighbours 4 Rb at 2.88–3.12 Å
Volume 640.0 Å³ per formula unit, formation energy -2.203 eV/atom

### K2NiF6
Space group Fm-3m (No. 225), 36 atoms in the conventional cell
Cell: a = 7.980 Å
K ×8 at 0.7500 0.7500 0.2500; neighbours 12 F at 2.83 Å
Ni ×4 at 0.0000 0.0000 0.0000; neighbours 6 F at 1.77 Å
F ×24 at 0.0000 0.7779 0.0000; neighbours 1 Ni at 1.77 Å, 4 K at 2.83 Å
Volume 127.1 Å³ per formula unit, formation energy -2.337 eV/atom

### Pr2Nd2Sb3
Space group I2_13 (No. 199), 28 atoms in the conventional cell
Cell: a = 9.381 Å
Pr ×8 at 0.4279 0.9279 0.5721; neighbours 6 Sb at 3.13–3.37 Å, 3 Pr at 3.60 Å, 8 Nd at 4.05–4.49 Å
Nd ×8 at 0.3215 0.6785 0.1785; neighbours 6 Sb at 3.13–3.36 Å, 3 Nd at 3.61 Å, 8 Pr at 4.05–4.49 Å
Sb ×12 at 0.7500 0.8762 0.5000; neighbours 4 Nd at 3.13–3.36 Å, 4 Pr at 3.13–3.37 Å
Volume 206.4 Å³ per formula unit, formation energy -1.294 eV/atom